Relaxed crystal structure (computed, from a machine-learned potential, ±0.05 eV/atom)

### BaGe3
Space group I4/mmm (No. 139), 32 atoms in the conventional cell
Cell: a = 7.763 Å, c = 12.690 Å
Ba ×4 at 0.5000 0.5000 0.3258
Ba ×4 at 0.5000 0.0000 0.2500
Ge ×8 at 0.0000 0.3391 0.0000
Ge ×16 at 0.8191 0.8191 0.4003
Volume 95.6 Å³ per formula unit, formation energy -0.344 eV/atom

Relaxed crystal structures (±1.2 kcal/mol per atom)

MgP4
Space group P2_1/c (No. 14), 10 atoms in the conventional cell
Cell: a = 5.125 Å, b = 5.063 Å, c = 7.502 Å, β = 98.58 °
Mg ×2 at 0.0000 0.0000 0.0000; neighbours 6 P at 2.60–2.84 Å
P ×4 at 0.7489 0.7069 0.7461; neighbours 2 P at 2.18 Å, 2 Mg at 2.60–2.62 Å
P ×4 at 0.6045 0.1110 0.4018; neighbours 3 P at 2.18–2.25 Å, 1 Mg at 2.84 Å
Volume 96.3 Å³ per formula unit, formation energy -45 kcal/mol

---

NaNO2
Space group Imm2 (No. 44), 8 atoms in the conventional cell
Cell: a = 3.483 Å, b = 5.373 Å, c = 5.500 Å
Na ×2 at 0.0000 0.5000 0.5885; neighbours 6 O at 2.44–2.50 Å
N ×2 at 0.0000 0.5000 0.1235; neighbours 2 O at 1.26 Å
O ×4 at 0.5000 0.1964 0.4996; neighbours 1 N at 1.26 Å, 3 Na at 2.44–2.50 Å
Volume 51.5 Å³ per formula unit, formation energy -89 kcal/mol

---

Li4Ni2OF7
Space group Cm (No. 8), 28 atoms in the conventional cell
Cell: a = 10.085 Å, b = 5.877 Å, c = 5.732 Å, β = 124.30 °
Li ×2 at 0.8908 0.0000 0.1527; neighbours 3 F at 1.87 Å, 1 O at 1.95 Å
Li ×2 at 0.1127 0.0000 0.8681; neighbours 4 F at 1.90 Å
Li ×2 at 0.5051 0.0000 0.9953; neighbours 6 F at 1.98–2.10 Å
Li ×2 at 0.4782 0.0000 0.4648; neighbours 5 F at 1.94–1.99 Å, 1 O at 2.41 Å
Ni ×4 at 0.7496 0.7584 0.5132; neighbours 1 O at 1.87 Å, 5 F at 1.97–2.05 Å
O ×2 at 0.7675 0.0000 0.7403; neighbours 2 Ni at 1.87 Å, 2 Li at 1.95–2.41 Å
F ×2 at 0.2472 0.0000 0.2716; neighbours 2 Li at 1.91–1.94 Å, 2 Ni at 2.05 Å
F ×2 at 0.2536 0.0000 0.7452; neighbours 2 Li at 1.91–2.10 Å, 2 Ni at 2.00 Å
F ×2 at 0.7448 0.0000 0.2558; neighbours 2 Li at 1.87–2.00 Å, 2 Ni at 2.03 Å
F ×4 at 0.4873 0.7692 0.7276; neighbours 3 Li at 1.90–1.99 Å, 1 Ni at 1.99 Å
F ×4 at 0.5131 0.7672 0.2624; neighbours 3 Li at 1.87–2.02 Å, 1 Ni at 1.97 Å
Volume 140.3 Å³ per formula unit, formation energy -826 kcal/mol

---

LiV2H2P4O16
Space group P1 (No. 1), 75 atoms in the conventional cell
Cell: a = 7.612 Å, b = 7.788 Å, c = 13.352 Å, α = 90.16 °, β = 98.12 °, γ = 90.15 °
Li: neighbours 5 O at 1.88–2.18 Å
V: neighbours 6 O at 1.72–2.08 Å
P: neighbours 4 O at 1.47–1.64 Å
H: neighbours 1 O at 1.01–1.04 Å
O: neighbours 1 P at 1.47–1.64 Å, 0 to 1 Li at 1.88–2.18 Å, 0 to 1 V at 1.72–2.08 Å, 0 to 1 H at 1.01–1.04 Å
Volume 261.2 Å³ per formula unit, formation energy -1295 kcal/mol

---

Cs2KCeBr6
Space group Fm-3m (No. 225), 40 atoms in the conventional cell
Cell: a = 11.834 Å
Cs ×8 at 0.2500 0.2500 0.2500; neighbours 12 Br at 4.18 Å
K ×4 at 0.0000 0.0000 0.0000; neighbours 6 Br at 3.05 Å
Ce ×4 at 0.0000 0.0000 0.5000; neighbours 6 Br at 2.86 Å
Br ×24 at 0.2420 0.0000 0.5000; neighbours 1 Ce at 2.86 Å, 1 K at 3.05 Å, 4 Cs at 4.18 Å
Volume 414.3 Å³ per formula unit, formation energy -487 kcal/mol
Same arrangement of atoms: Rb2NaTbF6, Rb2LiVF6, Cs2LiTaCl6, Ba2SmOsO6

---

K2LiPdF6
Space group I4/mmm (No. 139), 20 atoms in the conventional cell
Cell: a = 5.631 Å, c = 8.222 Å
K ×4 at 0.0000 0.5000 0.2500; neighbours 12 F at 2.82–2.86 Å
Li ×2 at 0.5000 0.5000 0.0000; neighbours 6 F at 1.96–2.05 Å
Pd ×2 at 0.5000 0.5000 0.5000; neighbours 6 F at 1.94–2.15 Å
F ×8 at 0.7569 0.7569 0.0000; neighbours 1 Pd at 1.94 Å, 1 Li at 2.05 Å, 4 K at 2.86 Å
F ×4 at 0.5000 0.5000 0.2385; neighbours 1 Li at 1.96 Å, 1 Pd at 2.15 Å, 4 K at 2.82 Å
Volume 130.4 Å³ per formula unit, formation energy -563 kcal/mol
Same arrangement of atoms: Cs2AgNbF6, Ba2CeVO6, Ba2CeCrO6, K2LiMnF6

---

YPtAl
Space group Pnma (No. 62), 12 atoms in the conventional cell
Cell: a = 6.873 Å, b = 4.386 Å, c = 7.665 Å
Y ×4 at 0.5238 0.2500 0.6844; neighbours 6 Pt at 2.86–3.70 Å, 6 Al at 3.05–3.27 Å, 6 Y at 3.58–4.39 Å
Al ×4 at 0.6494 0.2500 0.0665; neighbours 4 Pt at 2.59–2.64 Å, 6 Y at 3.05–3.27 Å
Pt ×4 at 0.7759 0.2500 0.3879; neighbours 4 Al at 2.59–2.64 Å, 6 Y at 2.86–3.70 Å
Volume 57.8 Å³ per formula unit, formation energy -81 kcal/mol

---

Bi2Mo3O12
Space group P2_1/c (No. 14), 68 atoms in the conventional cell
Cell: a = 7.704 Å, b = 11.437 Å, c = 11.972 Å, β = 115.58 °
Bi ×4 at 0.0921 0.6305 0.9159; neighbours 7 O at 2.16–2.80 Å
Bi ×4 at 0.7389 0.8626 0.7444; neighbours 7 O at 2.13–2.75 Å
Mo ×4 at 0.2667 0.8674 0.8083; neighbours 5 O at 1.70–2.23 Å
Mo ×4 at 0.5773 0.6526 0.8907; neighbours 6 O at 1.70–2.57 Å
Mo ×4 at 0.9669 0.6114 0.5831; neighbours 6 O at 1.72–2.63 Å
O ×4 at 0.3049 0.9707 0.9184; neighbours 2 Mo at 1.70–2.63 Å
O ×4 at 0.1607 0.9401 0.6676; neighbours 1 Mo at 1.73 Å, 1 Bi at 2.80 Å
O ×4 at 0.8750 0.9494 0.9185; neighbours 2 Mo at 1.91–2.22 Å, 1 Bi at 2.13 Å
O ×4 at 0.7069 0.9372 0.5183; neighbours 1 Mo at 1.75 Å, 2 Bi at 2.62–2.75 Å
O ×4 at 0.0432 0.7909 0.8018; neighbours 1 Mo at 1.90 Å, 2 Bi at 2.22–2.29 Å
O ×4 at 0.4987 0.8188 0.8047; neighbours 2 Mo at 1.89–2.12 Å, 1 Bi at 2.31 Å
O ×4 at 0.4546 0.9454 0.2764; neighbours 1 Mo at 1.70 Å, 1 Bi at 2.60 Å
O ×4 at 0.0636 0.9458 0.2439; neighbours 1 Mo at 1.86 Å, 2 Bi at 2.16–2.64 Å
O ×4 at 0.7809 0.8050 0.3468; neighbours 1 Mo at 1.92 Å, 2 Bi at 2.22–2.29 Å
O ×4 at 0.1400 0.7920 0.0858; neighbours 1 Mo at 1.72 Å, 1 Bi at 2.65 Å
O ×4 at 0.7747 0.7983 0.0621; neighbours 2 Mo at 1.73–2.57 Å
O ×4 at 0.3752 0.7911 0.4273; neighbours 2 Mo at 1.90–2.23 Å, 1 Bi at 2.31 Å
Volume 237.9 Å³ per formula unit, formation energy -699 kcal/mol